Crystal structures (computed, from a machine-learned potential, ±5 kJ/mol per atom)

KTbH2C2SO9
Space group P2_1/c (No. 14), 64 atoms in the conventional cell
Cell: a = 6.533 Å, b = 8.489 Å, c = 14.573 Å, β = 112.64 °
K ×4 at 0.4659 0.3493 0.1984; neighbours 9 O at 2.72–3.13 Å
Tb ×4 at 0.8314 0.7418 0.0858; neighbours 8 O at 2.31–2.43 Å
H ×4 at 0.7677 0.9642 0.9166; neighbours 1 O at 0.98 Å
H ×4 at 0.5348 0.9595 0.9203; neighbours 1 O at 0.97 Å
C ×4 at 0.9131 0.5377 0.2802; neighbours 2 O at 1.25 Å, 1 C at 1.53 Å
C ×4 at 0.8648 0.0329 0.2319; neighbours 2 O at 1.25 Å, 1 C at 1.53 Å
S ×4 at 0.2407 0.6645 0.9753; neighbours 4 O at 1.46–1.49 Å
O ×4 at 0.7671 0.6280 0.2251; neighbours 1 C at 1.25 Å, 1 Tb at 2.43 Å, 2 K at 2.90–3.01 Å
O ×4 at 0.1054 0.9460 0.1556; neighbours 1 C at 1.26 Å, 1 Tb at 2.42 Å, 1 K at 2.91 Å
O ×4 at 0.7177 0.9482 0.1705; neighbours 1 C at 1.26 Å, 1 Tb at 2.42 Å, 1 K at 2.75 Å
O ×4 at 0.1530 0.6083 0.1981; neighbours 1 C at 1.25 Å, 1 Tb at 2.39 Å, 2 K at 3.00–3.13 Å
O ×4 at 0.0564 0.7367 0.9948; neighbours 1 S at 1.47 Å, 1 Tb at 2.33 Å
O ×4 at 0.2546 0.4941 0.9999; neighbours 1 S at 1.49 Å, 1 Tb at 2.31 Å, 1 K at 2.95 Å
O ×4 at 0.4489 0.7404 0.0405; neighbours 1 S at 1.47 Å, 1 Tb at 2.33 Å
O ×4 at 0.2051 0.6857 0.8710; neighbours 1 S at 1.46 Å, 1 K at 2.72 Å
O ×4 at 0.6752 0.9036 0.9430; neighbours 2 H at 0.97 Å, 1 Tb at 2.37 Å, 1 K at 2.87 Å
Volume 186.5 Å³ per formula unit, formation energy -3031 kJ/mol

CN5S3Cl
Space group P2_1/c (No. 14), 40 atoms in the conventional cell
Cell: a = 4.611 Å, b = 10.316 Å, c = 13.886 Å, β = 103.14 °
C ×4 at 0.0615 0.8578 0.3112; neighbours 2 N at 1.32 Å, 1 Cl at 1.74 Å
S ×4 at 0.2982 0.2882 0.8043; neighbours 3 N at 1.62–1.72 Å
S ×4 at 0.9119 0.8288 0.0389; neighbours 2 N at 1.54 Å
S ×4 at 0.3149 0.4746 0.3222; neighbours 3 N at 1.62–1.71 Å
N ×4 at 0.8441 0.5362 0.5780; neighbours 2 S at 1.55–1.71 Å
N ×4 at 0.0204 0.2633 0.7094; neighbours 1 C at 1.32 Å, 1 S at 1.64 Å
N ×4 at 0.9745 0.5293 0.7707; neighbours 1 C at 1.32 Å, 1 S at 1.63 Å
N ×4 at 0.8722 0.7942 0.5979; neighbours 2 S at 1.54–1.72 Å
N ×4 at 0.5024 0.3417 0.3228; neighbours 2 S at 1.62 Å
Cl ×4 at 0.3460 0.8725 0.4172; neighbours 1 C at 1.74 Å
Volume 160.8 Å³ per formula unit, formation energy 603 kJ/mol

HoCo5P3
Space group Pnma (No. 62), 36 atoms in the conventional cell
Cell: a = 11.710 Å, b = 3.625 Å, c = 10.252 Å
Ho ×4 at 0.7037 0.2500 0.0833; neighbours 7 P at 2.77–3.67 Å, 12 Co at 2.88–3.61 Å, 2 Ho at 3.63 Å
Co ×4 at 0.9899 0.2500 0.2152; neighbours 5 P at 2.22–2.57 Å, 8 Co at 2.63–2.76 Å, 2 Ho at 3.25–3.61 Å
Co ×4 at 0.4876 0.2500 0.9070; neighbours 4 P at 2.28–2.31 Å, 5 Co at 2.57–2.69 Å, 3 Ho at 2.88–3.11 Å
Co ×4 at 0.1765 0.2500 0.7204; neighbours 4 P at 2.16–2.33 Å, 5 Co at 2.56–2.74 Å, 3 Ho at 3.05–3.13 Å
Co ×4 at 0.6979 0.2500 0.3829; neighbours 4 P at 2.26–2.29 Å, 5 Co at 2.52–2.63 Å, 3 Ho at 2.97–3.07 Å
Co ×4 at 0.9322 0.2500 0.9669; neighbours 4 P at 2.15–2.22 Å, 7 Co at 2.50–2.76 Å, 1 Ho at 2.93 Å
P ×4 at 0.1128 0.2500 0.9183; neighbours 7 Co at 2.16–2.57 Å, 2 Ho at 2.81 Å
P ×4 at 0.8698 0.2500 0.7695; neighbours 7 Co at 2.15–2.45 Å, 2 Ho at 2.77 Å
P ×4 at 0.3903 0.2500 0.1003; neighbours 7 Co at 2.22–2.33 Å, 3 Ho at 2.84–3.67 Å
Volume 108.8 Å³ per formula unit, formation energy -749 kJ/mol

SrIBr
Space group Pnma (No. 62), 12 atoms in the conventional cell
Cell: a = 8.020 Å, b = 5.030 Å, c = 10.843 Å
Sr ×4 at 0.2760 0.2500 0.9243; neighbours 3 Br at 3.04–3.07 Å, 4 I at 3.33–3.45 Å
I ×4 at 0.3645 0.2500 0.6129; neighbours 4 Sr at 3.33–3.45 Å
Br ×4 at 0.5211 0.2500 0.1381; neighbours 3 Sr at 3.04–3.07 Å
Volume 109.4 Å³ per formula unit, formation energy -629 kJ/mol